Relaxed crystal structure (calculated, from a machine-learned potential, ±5 kJ/mol per atom)

### VHO2
Space group P2_1/c (No. 14), 16 atoms in the conventional cell
Cell: a = 3.041 Å, b = 9.851 Å, c = 5.477 Å, β = 123.00 °
V ×4 at 0.2045 0.8555 0.4488; neighbours 6 O at 1.92–2.10 Å
H ×4 at 0.8485 0.0861 0.1019; neighbours 1 O at 0.98 Å
O ×4 at 0.5599 0.1997 0.8005; neighbours 3 V at 1.92–2.03 Å
O ×4 at 0.0509 0.0547 0.3046; neighbours 1 H at 0.98 Å, 3 V at 2.07–2.10 Å
Volume 34.4 Å³ per formula unit, formation energy -786 kJ/mol